Crystal structures of Cs4GeO4 (computed, from a machine-learned potential, ±7 meV/atom)

a) P2_1/c, 211.9 Å³ per formula unit, relative energy 4 meV/atom
   Cs: 5 to 6 O at 2.80–3.60 Å, 0 to 1 Ge at 3.45 Å
   Ge: 4 O at 1.77 Å, 1 Cs at 3.45 Å
   O: 1 Ge at 1.77 Å, 5 to 6 Cs at 2.80–3.60 Å
b) P2_1/c, 209.5 Å³ per formula unit, relative energy 0 meV/atom
   Cs: 5 to 7 O at 2.82–4.00 Å
   Ge: 4 O at 1.77 Å
   O: 1 Ge at 1.77 Å, 6 Cs at 2.82–4.00 Å


Crystal structures of Cs4SiO4 (±1.4 kcal/mol)

1) P2_1/c, 201.5 Å³ per formula unit, relative energy 0.0 kcal/mol
   Cs: 5 to 7 O at 2.83–4.03 Å
   Si: 4 O at 1.64–1.66 Å
   O: 1 Si at 1.64–1.66 Å, 6 to 7 Cs at 2.83–4.03 Å

2) P2_1/c, 204.7 Å³ per formula unit, relative energy 0.7 kcal/mol
   Cs: 5 to 6 O at 2.81–3.72 Å
   Si: 4 O at 1.65 Å
   O: 1 Si at 1.65 Å, 5 to 6 Cs at 2.81–3.72 Å


Crystal structures of Cs4TlSbCl12 (±7 meV/atom)

a) I4_1/amd, 540.8 Å³ per formula unit, relative energy 0 meV/atom
   Cs: 12 Cl at 3.47–3.82 Å
   Tl: 6 Cl at 2.57 Å
   Sb: 6 Cl at 2.37 Å
   Cl: 1 Tl at 2.58 Å, 4 Cs at 3.52–3.57 Å
   Cl: 1 Sb at 2.37 Å, 4 Cs at 3.67–3.79 Å
   Cl: 1 Tl at 2.57 Å, 4 Cs at 3.47 Å
   Cl: 1 Sb at 2.37 Å, 4 Cs at 3.82 Å

b) P4/mmm, 540.3 Å³ per formula unit, relative energy 2 meV/atom
   Cs: 12 Cl at 3.47–3.78 Å
   Tl: 6 Cl at 2.56–2.60 Å
   Sb: 6 Cl at 2.37 Å
   Cl: 1 Tl at 2.60 Å, 4 Cs at 3.65 Å
   Cl: 1 Sb at 2.37 Å, 4 Cs at 3.66 Å
   Cl: 1 Sb at 2.37 Å, 4 Cs at 3.78 Å
   Cl: 1 Tl at 2.56 Å, 4 Cs at 3.47 Å


Crystal structures of Cs5YO4

a) P2_1/c, 273.6 Å³ per formula unit, relative energy 0 meV/atom
   Cs: 4 to 6 O at 2.82–3.69 Å
   Y: 4 O at 2.13–2.17 Å
   O: 1 Y at 2.13–2.17 Å, 5 to 6 Cs at 2.82–3.69 Å
b) Pmmn, 280.5 Å³ per formula unit, relative energy 19 meV/atom
   Cs: 4 O at 2.83–3.33 Å
   Y: 4 O at 2.16 Å
   O: 1 Y at 2.16 Å, 5 Cs at 2.83–3.33 Å